# Crystal structures of CaMnO2 (calculated, from a machine-learned potential, ±3 kJ/mol)

A) Pmmn, 48.7 Å³ per formula unit, energy above the lowest 0.0 kJ/mol; a = 3.243 Å, b = 4.654 Å, c = 6.460 Å; origin choice 2
   Ca (0.250, 0.250, 0.866): 6 O at 2.32–2.38 Å
   Mn (0.250, 0.250, 0.379): 6 O at 2.20–2.33 Å
   O (0.750, 0.250, 0.609): 4 Mn at 2.20–2.33 Å, 2 Ca at 2.32 Å
   O (0.250, 0.750, 0.864): 2 Mn at 2.26 Å, 4 Ca at 2.33–2.38 Å

B) Fd-3m, 48.6 Å³ per formula unit, energy above the lowest 1.2 kJ/mol; a = 9.195 Å; origin choice 2
   Ca (0.000, 0.000, 0.500): 6 O at 2.34 Å
   Mn (0.750, 0.250, 0.500): 6 O at 2.26 Å
   O (0.754, 0.254, 0.254): 3 Mn at 2.26 Å, 3 Ca at 2.34 Å

C) R-3m, 48.6 Å³ per formula unit, energy above the lowest 0.8 kJ/mol; a = 3.267 Å, c = 15.768 Å
   Ca (0.333, 0.667, 0.167): 6 O at 2.34 Å
   Mn (0.000, 0.000, 0.000): 6 O at 2.26 Å
   O (0.000, 0.000, 0.255): 3 Mn at 2.26 Å, 3 Ca at 2.34 Å

D) P2_1/m, 48.7 Å³ per formula unit, energy above the lowest 1.9 kJ/mol; a = 7.933 Å, b = 3.276 Å, c = 7.970 Å, β = 109.7 °
   Ca (0.935, 0.750, 0.814): 6 O at 2.32–2.36 Å
   Ca (0.198, 0.750, 0.569): 6 O at 2.29–2.42 Å
   Mn (0.680, 0.750, 0.057): 6 O at 2.15–2.30 Å
   Mn (0.563, 0.250, 0.689): 6 O at 2.22–2.30 Å
   O (0.200, 0.750, 0.063): 3 Mn at 2.22–2.26 Å, 3 Ca at 2.35 Å
   O (0.554, 0.250, 0.179): 5 Mn at 2.15–2.30 Å, 1 Ca at 2.29 Å
   O (0.932, 0.750, 0.307): 1 Mn at 2.30 Å, 5 Ca at 2.32–2.42 Å
   O (0.674, 0.750, 0.562): 3 Mn at 2.24–2.26 Å, 3 Ca at 2.35 Å

E) Pnma, 49.9 Å³ per formula unit, energy above the lowest 55.4 kJ/mol; a = 11.190 Å, b = 3.160 Å, c = 5.642 Å
   Ca (0.634, 0.250, 0.002): 6 O at 2.28–2.49 Å
   Mn (0.611, 0.250, 0.496): 6 O at 2.19–2.69 Å
   O (0.696, 0.750, 0.279): 3 Mn at 2.21–2.69 Å, 3 Ca at 2.28–2.33 Å
   O (0.546, 0.750, 0.737): 3 Mn at 2.19–2.21 Å, 3 Ca at 2.39–2.49 Å

F) I4/m, 57.5 Å³ per formula unit, energy above the lowest 48.4 kJ/mol; a = 12.133 Å, c = 3.124 Å
   Ca (0.417, 0.323, 0.500): 6 O at 2.31–2.50 Å
   Mn (0.836, 0.575, 0.000): 4 O at 2.02–2.09 Å
   O (0.097, 0.338, 0.500): 3 Mn at 2.05–2.09 Å, 2 Ca at 2.50 Å
   O (0.670, 0.568, 0.000): 1 Mn at 2.02 Å, 4 Ca at 2.31–2.40 Å


# Relaxed crystal structure (±0.03 eV/atom)

### Ca5Mn4O9
Space group Cm (No. 8), 36 atoms in the conventional cell
Cell: a = 16.893 Å, b = 3.281 Å, c = 9.768 Å, β = 124.87 °
Ca ×2 at 0.3299 0.0000 0.3313; neighbours 6 O at 2.30–2.38 Å
Ca ×2 at 0.5008 0.5000 0.6744; neighbours 6 O at 2.32–2.37 Å
Ca ×2 at 0.5036 0.5000 0.3306; neighbours 6 O at 2.34–2.39 Å
Ca ×2 at 0.6705 0.0000 0.6661; neighbours 6 O at 2.34–2.38 Å
Ca ×2 at 0.8371 0.5000 0.9972; neighbours 6 O at 2.33–2.36 Å
Mn ×2 at 0.1677 0.5000 0.0014; neighbours 6 O at 2.27–2.29 Å
Mn ×2 at 0.1675 0.5000 0.3301; neighbours 6 O at 2.22–2.30 Å
Mn ×2 at 0.3341 0.0000 0.6653; neighbours 6 O at 2.25–2.35 Å
Mn ×2 at 0.0053 0.0000 0.0007; neighbours 6 O at 2.20–2.30 Å
O ×2 at 0.1638 0.0000 0.1608; neighbours 5 Mn at 2.20–2.30 Å, 1 Ca at 2.30 Å
O ×2 at 0.3298 0.5000 0.5038; neighbours 3 Mn at 2.25 Å, 3 Ca at 2.35–2.37 Å
O ×2 at 0.3314 0.5000 0.1620; neighbours 1 Mn at 2.27 Å, 5 Ca at 2.34–2.39 Å
O ×2 at 0.5034 0.0000 0.8447; neighbours 4 Mn at 2.23–2.35 Å, 2 Ca at 2.32 Å
O ×2 at 0.5016 0.0000 0.5004; neighbours 6 Ca at 2.34–2.38 Å
O ×2 at 0.5072 0.0000 0.1641; neighbours 3 Mn at 2.22–2.28 Å, 3 Ca at 2.34–2.36 Å
O ×2 at 0.6689 0.5000 0.8405; neighbours 2 Mn at 2.28 Å, 4 Ca at 2.33–2.38 Å
O ×2 at 0.6722 0.5000 0.4952; neighbours 3 Mn at 2.25–2.27 Å, 3 Ca at 2.34–2.35 Å
O ×2 at 0.8392 0.0000 0.8272; neighbours 3 Mn at 2.25–2.30 Å, 3 Ca at 2.34 Å
Volume 222.1 Å³ per formula unit, formation energy -2.719 eV/atom


# Crystal structures of CaMnP2O7 (±7 meV/atom)

a) P2_1/c, 132.1 Å³ per formula unit, relative energy 20 meV/atom; a = 7.349 Å, b = 8.808 Å, c = 9.116 Å, β = 116.5 °
   Ca: 7 O at 2.29–3.12 Å
   Mn: 6 O at 2.15–2.21 Å
   P: 4 O at 1.51–1.60 Å
   O: 1 to 2 P at 1.51–1.60 Å, 0 to 2 Ca at 2.29–3.12 Å, 0 to 2 Mn at 2.15–2.21 Å

b) P-1, 128.1 Å³ per formula unit, relative energy 0 meV/atom; a = 6.523 Å, b = 6.578 Å, c = 6.581 Å, α = 66.0 °, β = 87.4 °, γ = 83.2 °
   Ca: 8 O at 2.31–3.09 Å
   Mn: 6 O at 2.16–2.24 Å
   P: 4 O at 1.50–1.61 Å
   O: 1 to 2 P at 1.50–1.61 Å, 0 to 2 Mn at 2.16–2.24 Å, 0 to 2 Ca at 2.31–3.09 Å


# Crystal structures of CaMn2P4O14

A) P1, 248.2 Å³ per formula unit, relative energy 0 meV/atom
   Ca: 7 O at 2.17–2.75 Å
   Mn: 6 O at 1.89–2.58 Å
   P: 4 O at 1.47–1.60 Å
   O: 1 to 2 P at 1.47–1.60 Å, 0 to 2 Mn at 1.89–2.58 Å, 0 to 1 Ca at 2.17–2.75 Å
B) P1, 295.3 Å³ per formula unit, relative energy 19 meV/atom
   Ca: 6 O at 2.27–2.57 Å
   Mn: 5 O at 1.85–2.10 Å
   P: 4 O at 1.48–1.63 Å
   O: 1 to 2 P at 1.48–1.63 Å, 0 to 1 Mn at 1.85–2.10 Å, 0 to 1 Ca at 2.27–2.57 Å
C) P1, 258.7 Å³ per formula unit, relative energy 60 meV/atom
   Ca: 10 O at 2.18–2.97 Å
   Mn: 6 O at 1.84–2.29 Å
   P: 4 O at 1.45–1.62 Å
   O: 1 to 2 P at 1.45–1.62 Å, 0 to 2 Mn at 1.84–2.29 Å, 0 to 2 Ca at 2.18–2.97 Å
D) P1, 267.4 Å³ per formula unit, relative energy 21 meV/atom
   Ca: 7 O at 2.39–2.73 Å
   Mn: 6 O at 1.85–2.39 Å
   P: 4 O at 1.48–1.66 Å
   O: 1 to 2 P at 1.48–1.66 Å, 0 to 2 Mn at 1.85–2.39 Å, 0 to 2 Ca at 2.39–2.73 Å